## Crystal structures (calculated, ±0.05 eV per atom)

### ScMo3O8
Space group Cm (No. 8), 24 atoms in the conventional cell
Cell: a = 9.792 Å, b = 5.744 Å, c = 4.798 Å, β = 90.25 °
Sc ×2 at 0.1732 0.5000 0.2675; neighbours 6 O at 2.07–2.13 Å
Mo ×4 at 0.9267 0.2335 0.7430; neighbours 6 O at 1.96–2.04 Å, 2 Mo at 2.55–2.68 Å
Mo ×2 at 0.6480 0.5000 0.7476; neighbours 6 O at 1.97–2.09 Å, 2 Mo at 2.55 Å
O ×4 at 0.7499 0.7427 0.5281; neighbours 2 Mo at 2.01 Å, 1 Sc at 2.07 Å
O ×2 at 0.8348 0.5000 0.9507; neighbours 3 Mo at 2.04–2.07 Å
O ×2 at 0.3354 0.5000 0.9763; neighbours 2 Mo at 1.96 Å, 1 Sc at 2.12 Å
O ×4 at 0.0840 0.2499 0.9950; neighbours 2 Mo at 1.96 Å, 1 Sc at 2.13 Å
O ×2 at 0.9997 0.5000 0.5271; neighbours 2 Mo at 1.98 Å, 1 Sc at 2.11 Å
O ×2 at 0.4879 0.5000 0.4595; neighbours 3 Mo at 2.00–2.09 Å
Volume 134.9 Å³ per formula unit, formation energy -28.44 eV per formula unit

### GdCoC
Space group P4_2/mmc (No. 131), 6 atoms in the conventional cell
Cell: a = 3.643 Å, c = 7.019 Å
Gd ×2 at 0.5000 0.5000 0.7500; neighbours 4 C at 2.53 Å, 8 Co at 3.12 Å, 6 Gd at 3.51–3.64 Å
Co ×2 at 0.0000 0.0000 0.0000; neighbours 2 C at 1.82 Å, 8 Gd at 3.12 Å
C ×2 at 0.0000 0.5000 0.5000; neighbours 2 Co at 1.82 Å, 4 Gd at 2.53 Å
Volume 46.6 Å³ per formula unit, formation energy -0.94 eV per formula unit

### Be2Sm2GeO7
Space group P-42_1m (No. 113), 24 atoms in the conventional cell
Cell: a = 7.485 Å, c = 4.824 Å
Sm ×4 at 0.1595 0.3405 0.0034; neighbours 8 O at 2.31–2.60 Å
Be ×4 at 0.8658 0.3658 0.5435; neighbours 4 O at 1.56–1.70 Å
Ge ×2 at 0.0000 0.0000 0.5000; neighbours 4 O at 1.74 Å
O ×8 at 0.4212 0.3276 0.2912; neighbours 1 Be at 1.70 Å, 1 Ge at 1.74 Å, 2 Sm at 2.40–2.60 Å
O ×2 at 0.5000 0.0000 0.3219; neighbours 2 Be at 1.56 Å, 2 Sm at 2.31 Å
O ×4 at 0.6417 0.8583 0.7835; neighbours 1 Be at 1.58 Å, 3 Sm at 2.36–2.48 Å
Volume 135.1 Å³ per formula unit, formation energy -38.67 eV per formula unit

### Mg2Bi
Space group P-1 (No. 2), 6 atoms in the conventional cell
Cell: a = 4.497 Å, b = 5.828 Å, c = 6.871 Å, α = 69.56 °, β = 82.42 °, γ = 83.04 °
Mg ×2 at 0.8615 0.2186 0.0555; neighbours 3 Bi at 2.96–3.01 Å, 4 Mg at 2.99–3.45 Å
Mg ×2 at 0.7635 0.2126 0.5967; neighbours 4 Bi at 2.94–3.02 Å, 2 Mg at 3.25–3.27 Å
Bi ×2 at 0.6984 0.6718 0.7011; neighbours 7 Mg at 2.94–3.02 Å
Volume 83.4 Å³ per formula unit, formation energy -0.53 eV per formula unit

### La2RuZn
Space group Fm-3m (No. 225), 16 atoms in the conventional cell
Cell: a = 7.266 Å
La ×8 at 0.7500 0.7500 0.2500; neighbours 4 Zn at 3.15 Å, 4 Ru at 3.15 Å, 18 La at 3.63–5.14 Å
Zn ×4 at 0.5000 0.0000 0.5000; neighbours 8 La at 3.15 Å
Ru ×4 at 0.0000 0.0000 0.5000; neighbours 8 La at 3.15 Å
Volume 95.9 Å³ per formula unit, formation energy -0.63 eV per formula unit

### TmMn4Al8
Space group I4/mmm (No. 139), 26 atoms in the conventional cell
Cell: a = 8.774 Å, c = 5.180 Å
Tm ×2 at 0.5000 0.5000 0.5000; neighbours 12 Al at 2.96–3.25 Å, 8 Mn at 3.36 Å
Mn ×8 at 0.7500 0.7500 0.2500; neighbours 8 Al at 2.56–2.66 Å, 2 Mn at 2.59 Å, 2 Tm at 3.36 Å
Al ×8 at 0.5000 0.8377 0.5000; neighbours 4 Mn at 2.66 Å, 5 Al at 2.78–2.85 Å, 1 Tm at 2.96 Å
Al ×8 at 0.5000 0.2759 0.0000; neighbours 4 Mn at 2.56 Å, 6 Al at 2.78–2.81 Å, 2 Tm at 3.25 Å
Volume 199.4 Å³ per formula unit, formation energy -4.37 eV per formula unit

### La10Al5Br4
Space group I4/mcm (No. 140), 76 atoms in the conventional cell
Cell: a = 8.214 Å, c = 32.889 Å
La ×8 at 0.5000 0.5000 0.1513; neighbours 1 Br at 3.17 Å, 5 Al at 3.25–3.33 Å, 8 La at 3.50–4.04 Å
La ×16 at 0.6719 0.1719 0.4295; neighbours 5 Br at 3.09–3.48 Å, 3 Al at 3.21 Å, 8 La at 3.99–4.36 Å
La ×16 at 0.6684 0.8316 0.2031; neighbours 5 Al at 3.30–3.42 Å, 11 La at 3.50–4.36 Å
Al ×16 at 0.6190 0.1190 0.1342; neighbours 1 Al at 2.76 Å, 8 La at 3.21–3.35 Å
Al ×4 at 0.5000 0.5000 0.2500; neighbours 10 La at 3.25–3.42 Å
Br ×8 at 0.6418 0.1418 0.0000; neighbours 6 La at 3.17–3.48 Å
Br ×8 at 0.0000 0.0000 0.4451; neighbours 5 La at 3.09–3.17 Å
Volume 554.8 Å³ per formula unit, formation energy -17.32 eV per formula unit

### LuPS4
Space group P2_1/c (No. 14), 24 atoms in the conventional cell
Cell: a = 8.123 Å, b = 6.405 Å, c = 12.465 Å, β = 122.74 °
Lu ×4 at 0.9384 0.3237 0.8341; neighbours 7 S at 2.66–2.84 Å
P ×4 at 0.7979 0.2265 0.0333; neighbours 4 S at 2.00–2.06 Å
S ×4 at 0.0861 0.2348 0.5894; neighbours 1 P at 2.06 Å, 2 Lu at 2.75–2.84 Å
S ×4 at 0.6244 0.2545 0.3436; neighbours 1 P at 2.00 Å, 1 Lu at 2.66 Å
S ×4 at 0.7644 0.5440 0.6080; neighbours 1 P at 2.05 Å, 2 Lu at 2.76 Å
S ×4 at 0.7452 0.0518 0.6295; neighbours 1 P at 2.05 Å, 2 Lu at 2.77 Å
Volume 136.4 Å³ per formula unit, formation energy -7.13 eV per formula unit